# Relaxed crystal structure (computed, machine-learned potential, ±0.05 eV per atom)

ErCo6Ge6
Space group P6/mmm (No. 191), 13 atoms in the conventional cell
Cell: a = 5.073 Å, c = 7.787 Å
Er ×1 at 0.0000 0.0000 0.0000
Co ×6 at 0.5000 0.5000 0.7488
Ge ×2 at 0.6667 0.3333 0.0000
Ge ×2 at 0.6667 0.3333 0.5000
Ge ×2 at 0.0000 0.0000 0.6552
Volume 173.6 Å³ per formula unit, formation energy -4.88 eV per formula unit